## Li4Co3Fe3R2O16, R = Ti, V, Cr, Mn, Ni and Cu, space group Cm (No. 8) (computed, machine-learned potential, ±0.03 eV per atom)

| compound | a (Å) | b (Å) | c (Å) | β (°) | volume per formula unit (Å³) | R–O distance (Å) | formation energy from the elements (eV per formula unit) |
| --- | --- | --- | --- | --- | --- | --- | --- |
| Li4Co3Fe3Ti2O16 | 9.838 | 5.723 | 9.287 | 90.8 | 261.4 | 1.87 | -55.82 |
| Li4Co3Fe3V2O16 | 9.922 | 5.737 | 9.228 | 91.3 | 262.6 | 1.75 | -52.22 |
| Li4Co3Fe3Cr2O16 | 9.691 | 5.630 | 9.182 | 90.3 | 250.5 | 1.90 | -48.05 |
| Li4Co3Fe3Mn2O16 | 9.799 | 5.678 | 9.141 | 90.5 | 254.3 | 1.87 | -47.27 |
| Li4Co3Fe3Ni2O16 | 9.651 | 5.612 | 9.260 | 90.6 | 250.7 | 1.95 | -40.89 |
| Li4Co3Fe3Cu2O16 | 9.693 | 5.606 | 9.442 | 94.0 | 255.9 | 1.91 | -38.38 |